## Crystal structure (computed, ±0.05 eV/atom)

NbH2N2OF5
Space group Ama2 (No. 40), 44 atoms in the conventional cell
Cell: a = 7.362 Å, b = 15.461 Å, c = 5.624 Å
Nb ×4 at 0.2500 0.3677 0.4407
H ×4 at 0.2500 0.1477 0.1601
H ×4 at 0.2500 0.1087 0.6648
N ×4 at 0.2500 0.1940 0.0274
N ×4 at 0.2500 0.0413 0.6556
O ×4 at 0.2500 0.0152 0.8598
F ×4 at 0.2500 0.2514 0.5067
F ×8 at 0.4260 0.4076 0.6501
F ×8 at 0.0731 0.3719 0.2028
Volume 160.0 Å³ per formula unit, formation energy -1.314 eV/atom